# Crystal structure (calculated, ±3 kJ/mol per atom)

TcN2Br6
Space group Fm-3m (No. 225), 36 atoms in the conventional cell
Cell: a = 9.813 Å
Tc ×4 at 0.0000 0.5000 0.5000; neighbours 6 Br at 2.44 Å
Br ×24 at 0.2490 0.0000 0.0000; neighbours 1 Tc at 2.44 Å
N ×8 at 0.2500 0.7500 0.7500
Volume 236.2 Å³ per formula unit, formation energy 884 kJ/mol